Median bond lengths in relaxed crystals (computed)

| bond | neighbours | average length, median (Å) | average length, middle 80% (Å) | crystals | example |
| --- | --- | --- | --- | --- | --- |
| Nd–Se | 6 | 2.94 | 2.89–2.95 | 14 | TlNdSe2 |
| Nd–Se | 8 | 3.06 | 3.03–3.11 | 31 | Nd12Si5Se28 |
| Nd–Se | 9 | 3.07 | 3.04–3.12 | 5 | Nd10Se19 |

---

- Nd(III)–Se: neighbours 6, average length, median 2.93 Å, average length, middle 80% 2.89–2.95 Å, crystals 8, example NaNdSe2
- Nd(III)–Se: neighbours 8, average length, median 3.07 Å, average length, middle 80% 3.06–3.13 Å, crystals 10, example AgNd5Se8

---

| bond | neighbours | average length, median (Å) | average length, middle 80% (Å) | crystals | example |
| --- | --- | --- | --- | --- | --- |
| Fe–F | 5 | 2.02 | 1.85–2.09 | 9 | LiFe2F5 |
| Fe–F | 6 | 1.95 | 1.92–2.07 | 431 | FeF3 |
| Fe–F | 7 | 2.12 | 1.94–2.19 | 6 | Li2Fe3F8 |

---

| bond | neighbours | average length, median (Å) | average length, middle 80% (Å) | crystals | example |
| --- | --- | --- | --- | --- | --- |
| Pb(II)–O | 3 | 2.18 | 2.16–2.28 | 23 | K2Pb2O3 |
| Pb(II)–O | 4 | 2.32 | 2.30–2.52 | 6 | PbO |
| Pb(II)–O | 7 | 2.62 | 2.58–2.64 | 4 | PbP2O6 |
| Pb(II)–O | 8 | 2.60 | 2.60–2.61 | 5 | Pb3P2O8 |
| Pb(II)–O | 9 | 2.66 | 2.65–2.74 | 4 | Pb10P6O25 |